CH2N2O2 polymorphs (computed, ±1.1 kcal/mol)

1) P2_1/c, 61.6 Å³ per formula unit, energy above the lowest 0.0 kcal/mol; a = 6.885 Å, b = 6.396 Å, c = 13.097 Å, β = 121.3 °
   H: 1 N at 1.01 Å
   C: 2 N at 1.32–1.42 Å, 1 C at 1.45 Å
   N: 0 to 2 H at 1.01 Å, 1 C at 1.32–1.42 Å, 0 to 2 O at 1.23 Å
   O: 1 N at 1.23 Å
2) P2_12_12_1, 62.7 Å³ per formula unit, energy above the lowest 0.4 kcal/mol; a = 6.288 Å, b = 6.930 Å, c = 11.508 Å
   H: 1 N at 1.01 Å
   C: 2 N at 1.32–1.41 Å, 1 C at 1.45 Å
   N: 0 to 2 O at 1.23–1.25 Å, 1 C at 1.32–1.41 Å, 0 to 2 H at 1.01 Å
   O: 1 N at 1.23–1.25 Å


Relaxed crystal structure (±0.05 eV/atom)

MgH11C5NO6
Space group Pna2_1 (No. 33), 96 atoms in the conventional cell
Cell: a = 8.737 Å, b = 8.064 Å, c = 11.654 Å
Mg ×4; neighbours 6 O at 2.07–2.10 Å
H ×4; neighbours 1 C at 1.10 Å
H ×4; neighbours 1 C at 1.10 Å
H ×4; neighbours 1 C at 1.10 Å
H ×4; neighbours 1 C at 1.09 Å
H ×4; neighbours 1 C at 1.08 Å
H ×4; neighbours 1 C at 1.09 Å
H ×4; neighbours 1 C at 1.09 Å
H ×4; neighbours 1 C at 1.09 Å
H ×4; neighbours 1 N at 1.03 Å
H ×4; neighbours 1 N at 1.04 Å
H ×4; neighbours 1 N at 1.04 Å
C ×4; neighbours 1 H at 1.10 Å, 2 O at 1.25–1.26 Å
C ×4; neighbours 1 H at 1.10 Å, 2 O at 1.25–1.26 Å
C ×4; neighbours 1 H at 1.10 Å, 2 O at 1.25 Å
C ×4; neighbours 2 H at 1.08 Å, 1 N at 1.49 Å, 1 C at 1.51 Å
C ×4; neighbours 3 H at 1.09 Å, 1 C at 1.51 Å
N ×4; neighbours 3 H at 1.03 Å, 1 C at 1.49 Å
O ×4; neighbours 1 C at 1.26 Å, 1 Mg at 2.10 Å
O ×4; neighbours 1 C at 1.25 Å, 1 Mg at 2.08 Å
O ×4; neighbours 1 C at 1.25 Å, 1 Mg at 2.08 Å
O ×4; neighbours 1 C at 1.26 Å, 1 Mg at 2.09 Å
O ×4; neighbours 1 C at 1.26 Å, 1 Mg at 2.10 Å
O ×4; neighbours 1 C at 1.25 Å, 1 Mg at 2.07 Å
Volume 205.3 Å³ per formula unit, formation energy -0.888 eV/atom


C19H34 polymorphs (±7 meV/atom)

A) P2_1, 386.3 Å³ per formula unit, relative energy 0 meV/atom
   H: 1 C at 1.09 Å
   C: 0 to 3 H at 1.09 Å, 1 to 4 C at 1.52–1.55 Å
B) P2_1, 385.1 Å³ per formula unit, relative energy 0 meV/atom
   H: 1 C at 1.09–1.10 Å
   C: 0 to 3 H at 1.09–1.10 Å, 1 to 4 C at 1.52–1.55 Å


Isostructural MH18C3S3O18F9, M = La, Gd, Ho and Lu, P6_3/m (No. 176) (±5 kJ/mol per atom)

compound        a (Å)   c (Å)  volume per formula unit (Å³)  M–O distance (Å)  energy of formation (kJ/mol)
LaH18C3S3O18F9  13.949  7.263  611.9                         2.52              -7436
GdH18C3S3O18F9  13.751  7.222  591.3                         2.40              -7427
HoH18C3S3O18F9  13.688  7.218  585.7                         2.36              -7439
LuH18C3S3O18F9  13.622  7.212  579.5                         2.32              -7428


Relaxed crystal structures

### Tl2PtHC5N5O
Space group P2_1/c (No. 14), 60 atoms in the conventional cell
Cell: a = 6.502 Å, b = 20.548 Å, c = 9.010 Å, β = 116.59 °
Tl ×4 at 0.7663 0.2800 0.3213
Tl ×4 at 0.1394 0.4185 0.2120
H ×4 at 0.8874 0.0880 0.9417
Pt ×4 at 0.2646 0.1201 0.1853
C ×4 at 0.0589 0.0866 0.2806
C ×4 at 0.1833 0.2135 0.2011
C ×4 at 0.5161 0.1256 0.4129
C ×4 at 0.3376 0.0274 0.1602
C ×4 at 0.4700 0.3496 0.5867
N ×4 at 0.6330 0.4731 0.3602
N ×4 at 0.3414 0.8692 0.4516
N ×4 at 0.8644 0.7679 0.2970
N ×4 at 0.5826 0.1685 0.0253
N ×4 at 0.9501 0.4363 0.8403
O ×4 at 0.0078 0.3824 0.4475
Volume 269.1 Å³ per formula unit, formation energy 225 kJ/mol

### PtW6H48C8N24O24
Space group R-3 (No. 148), 333 atoms in the conventional cell
Cell: a = 12.790 Å, c = 21.811 Å
H ×18 at 0.8419 0.8501 0.1251
H ×18 at 0.6233 0.5600 0.2083
H ×18 at 0.6508 0.6331 0.1366
H ×18 at 0.5947 0.7329 0.3826
H ×18 at 0.4929 0.6273 0.9502
H ×18 at 0.5391 0.7287 0.8632
H ×18 at 0.4759 0.6381 0.2565
H ×18 at 0.4566 0.6114 0.0744
Pt ×3 at 0.0000 0.0000 0.0000
W ×18 at 0.7121 0.8194 0.9993
C ×18 at 0.5550 0.4520 0.1324
C ×6 at 0.3333 0.6667 0.0784
N ×18 at 0.8231 0.8373 0.1711
N ×18 at 0.6180 0.5563 0.1615
N ×18 at 0.4599 0.5471 0.9285
N ×18 at 0.4501 0.7008 0.2546
O ×18 at 0.8754 0.8532 0.0446
O ×18 at 0.6230 0.5664 0.2885
O ×18 at 0.6223 0.7146 0.0561
O ×18 at 0.6090 0.8054 0.9426
Volume 1030.0 Å³ per formula unit, formation energy -8350 kJ/mol

### ZnPtH20C4N4O12
Space group Immm (No. 71), 84 atoms in the conventional cell
Cell: a = 7.113 Å, b = 7.181 Å, c = 15.044 Å
Zn ×2 at 0.0000 0.5000 0.0000
H ×16 at 0.6156 0.2891 0.0916
H ×8 at 0.5000 0.1476 0.1570
H ×8 at 0.5000 0.6397 0.4463
H ×8 at 0.3906 0.5000 0.3126
Pt ×2 at 0.5000 0.0000 0.0000
C ×8 at 0.3902 0.0000 0.3197
N ×8 at 0.5000 0.2046 0.0949
O ×8 at 0.3096 0.0000 0.3948
O ×8 at 0.3133 0.0000 0.2459
O ×4 at 0.5000 0.7159 0.5000
O ×4 at 0.5000 0.5000 0.3521
Volume 384.2 Å³ per formula unit, formation energy -3674 kJ/mol

### RbH3CN2O
Space group Pbca (No. 61), 64 atoms in the conventional cell
Cell: a = 7.170 Å, b = 7.299 Å, c = 13.838 Å
Rb ×8 at 0.3963 0.9596 0.1899
H ×8 at 0.8891 0.9109 0.9597
H ×8 at 0.7141 0.7527 0.9733
H ×8 at 0.6658 0.6444 0.1179
C ×8 at 0.8801 0.7926 0.0928
N ×8 at 0.8423 0.7964 0.9941
N ×8 at 0.7746 0.7020 0.1542
O ×8 at 0.0300 0.8753 0.1192
Volume 90.5 Å³ per formula unit, formation energy -527 kJ/mol

### ReH6CN3O4
Space group P-1 (No. 2), 30 atoms in the conventional cell
Cell: a = 4.947 Å, b = 7.659 Å, c = 8.412 Å, α = 74.77 °, β = 88.88 °, γ = 81.05 °
Re ×2 at 0.9969 0.7485 0.3156
H ×2 at 0.8055 0.3949 0.0333
H ×2 at 0.4972 0.7532 0.0619
H ×2 at 0.3106 0.1084 0.0812
H ×2 at 0.8193 0.3907 0.2420
H ×2 at 0.3105 0.1104 0.3461
H ×2 at 0.5168 0.2383 0.4207
C ×2 at 0.5479 0.2486 0.1778
N ×2 at 0.4515 0.1937 0.0556
N ×2 at 0.7238 0.3670 0.1465
N ×2 at 0.4657 0.1840 0.3305
O ×2 at 0.1369 0.6091 0.1929
O ×2 at 0.0685 0.9684 0.2337
O ×2 at 0.6458 0.7582 0.3148
O ×2 at 0.8770 0.3333 0.4838
Volume 151.9 Å³ per formula unit, formation energy -1094 kJ/mol

### ReH12C4NO4
Space group Pbcm (No. 57), 88 atoms in the conventional cell
Cell: a = 5.646 Å, b = 11.770 Å, c = 12.428 Å
Re ×4 at 0.4477 0.9831 0.7500
H ×8 at 0.7659 0.6284 0.0372
H ×8 at 0.9869 0.6487 0.1381
H ×8 at 0.7616 0.7535 0.1198
H ×8 at 0.2874 0.7901 0.1132
H ×8 at 0.2824 0.8789 0.9960
H ×8 at 0.0617 0.8945 0.0978
C ×8 at 0.8726 0.6906 0.0801
C ×8 at 0.1761 0.8349 0.0559
N ×4 at 0.0243 0.7500 0.0000
O ×4 at 0.7524 0.9958 0.7500
O ×4 at 0.3733 0.6602 0.2500
O ×8 at 0.3348 0.4535 0.1352
Volume 206.5 Å³ per formula unit, formation energy -1124 kJ/mol

### Sr2Re4H16C3N6O21
Space group Fdd2 (No. 43), 416 atoms in the conventional cell
Cell: a = 19.278 Å, b = 33.724 Å, c = 7.631 Å
Sr ×16 at 0.9002 0.4962 0.1452
Re ×16 at 0.8176 0.4769 0.6237
Re ×16 at 0.7600 0.4083 0.1045
H ×16 at 0.5124 0.4672 0.0534
H ×16 at 0.5096 0.4406 0.2495
H ×16 at 0.5828 0.3774 0.8983
H ×16 at 0.6153 0.4247 0.8821
H ×16 at 0.9668 0.3657 0.3758
H ×16 at 0.9148 0.4018 0.2783
H ×16 at 0.8462 0.0657 0.4354
H ×16 at 0.9168 0.0803 0.5008
C ×8 at 0.0000 0.0000 0.2743
C ×16 at 0.5129 0.4195 0.8309
N ×16 at 0.5041 0.4663 0.1837
N ×16 at 0.5738 0.4070 0.8982
N ×16 at 0.9612 0.3933 0.3263
O ×16 at 0.8552 0.4834 0.8271
O ×16 at 0.7324 0.4929 0.6276
O ×16 at 0.8634 0.0034 0.9656
O ×16 at 0.8201 0.4276 0.5661
O ×16 at 0.8421 0.4279 0.1446
O ×16 at 0.6991 0.4305 0.2374
O ×16 at 0.7363 0.4161 0.8899
O ×16 at 0.7618 0.3578 0.1461
O ×8 at 0.0000 0.0000 0.4399
O ×16 at 0.5045 0.4551 0.7823
O ×16 at 0.8760 0.0658 0.5382
Volume 620.2 Å³ per formula unit, formation energy -6261 kJ/mol

### RhH18C4N7O8
Space group P2/c (No. 13), 76 atoms in the conventional cell
Cell: a = 6.030 Å, b = 6.212 Å, c = 18.538 Å, β = 91.82 °
H ×4 at 0.7295 0.1771 0.9833
H ×4 at 0.6958 0.2827 0.0630
H ×4 at 0.9044 0.1161 0.0490
H ×4 at 0.3777 0.0511 0.6432
H ×4 at 0.5631 0.2569 0.6753
H ×4 at 0.2851 0.2475 0.7059
H ×4 at 0.7476 0.7822 0.7745
H ×4 at 0.8154 0.9747 0.7063
H ×4 at 0.6243 0.7626 0.6861
Rh ×2 at 0.0000 0.5000 0.0000
C ×4 at 0.4258 0.1528 0.6887
C ×4 at 0.6865 0.8727 0.7276
N ×4 at 0.0614 0.3648 0.9022
N ×4 at 0.7258 0.6318 0.9511
N ×4 at 0.8120 0.2385 0.0272
N ×2 at 0.5000 0.0122 0.7500
O ×4 at 0.0571 0.1669 0.8944
O ×4 at 0.0948 0.4825 0.8499
O ×4 at 0.5862 0.5134 0.9208
O ×4 at 0.6999 0.8289 0.9500
Volume 347.0 Å³ per formula unit, formation energy -1146 kJ/mol


MnH3C5NO6 polymorphs (±10 kJ/mol)

1) C2/c, 192.8 Å³ per formula unit, relative energy 0.0 kJ/mol
   Mn: 6 O at 1.91–2.17 Å
   H: 1 C at 1.09 Å
   C: 0 to 1 H at 1.09 Å, 0 to 2 O at 1.24–1.28 Å, 0 to 1 N at 1.24 Å
   N: 2 C at 1.24 Å
   O: 1 C at 1.24–1.28 Å, 1 Mn at 1.91–2.17 Å
2) Cc, 193.2 Å³ per formula unit, relative energy 0.9 kJ/mol
   Mn: 6 O at 1.92–2.17 Å
   H: 1 C at 1.09 Å
   C: 0 to 1 H at 1.09 Å, 0 to 2 O at 1.24–1.28 Å, 0 to 1 N at 1.24 Å
   N: 2 C at 1.24 Å
   O: 1 C at 1.24–1.28 Å, 1 Mn at 1.92–2.17 Å


Relaxed crystal structures (±0.05 eV per atom)

C21H63Si11
Space group P2_1/c (No. 14), 380 atoms in the conventional cell
Cell: a = 9.318 Å, b = 24.591 Å, c = 18.822 Å, β = 116.97 °
Si: neighbours 0 to 3 C at 1.87–1.89 Å, 1 to 4 Si at 2.34–2.37 Å
H: neighbours 1 C at 1.09 Å
C: neighbours 3 H at 1.09 Å, 1 Si at 1.87–1.89 Å
Volume 960.9 Å³ per formula unit, formation energy -17.73 eV per formula unit

---

C2H6Si
Space group P-1 (No. 2), 180 atoms in the conventional cell
Cell: a = 9.370 Å, b = 12.723 Å, c = 15.894 Å, α = 85.11 °, β = 88.80 °, γ = 74.20 °
Si: neighbours 1 to 4 Si at 2.35–2.37 Å, 0 to 3 C at 1.87–1.91 Å
H: neighbours 1 C at 1.09 Å
C: neighbours 3 H at 1.09 Å, 1 Si at 1.87–1.91 Å
Volume 90.8 Å³ per formula unit, formation energy -1.73 eV per formula unit


FeH7C3NO6 polymorphs (±7 meV/atom)

A) C2, 190.2 Å³ per formula unit, relative energy 3 meV/atom; a = 12.276 Å, b = 7.405 Å, c = 8.374 Å, β = 91.7 °
   Fe: 6 O at 2.08–2.16 Å
   H: 0 to 1 C at 1.09 Å, 0 to 1 N at 1.02 Å
   C: 1 H at 1.09 Å, 2 O at 1.26 Å
   N: 4 H at 1.02 Å
   O: 1 C at 1.26 Å, 1 Fe at 2.08–2.16 Å
B) P6_3, 189.3 Å³ per formula unit, relative energy 0 meV/atom; a = 12.511 Å, c = 8.378 Å
   Fe: 6 O at 2.11–2.14 Å
   H: 0 to 1 C at 1.09 Å, 0 to 1 N at 1.01–1.04 Å
   C: 1 H at 1.09 Å, 2 O at 1.25 Å
   N: 4 H at 1.01–1.04 Å
   O: 1 C at 1.25 Å, 1 Fe at 2.11–2.14 Å